Crystal structures (calculated, ±0.05 eV/atom)

### SrMo5O8
Space group P2_1/c (No. 14), 56 atoms in the conventional cell
Cell: a = 7.541 Å, b = 9.120 Å, c = 9.943 Å, β = 109.26 °
Sr ×4 at 0.7539 0.4958 0.0386
Mo ×4 at 0.8808 0.3838 0.6823
Mo ×4 at 0.6873 0.8686 0.2001
Mo ×4 at 0.6808 0.3751 0.3888
Mo ×4 at 0.1130 0.3852 0.4834
Mo ×4 at 0.5013 0.1225 0.0863
O ×4 at 0.8892 0.4976 0.3343
O ×4 at 0.1058 0.2608 0.8275
O ×4 at 0.7032 0.2536 0.2172
O ×4 at 0.2995 0.2516 0.1178
O ×4 at 0.9022 0.2442 0.0205
O ×4 at 0.4932 0.5008 0.2375
O ×4 at 0.8928 0.9939 0.3401
O ×4 at 0.5062 0.2754 0.9362
Volume 161.4 Å³ per formula unit, formation energy −2.127 eV/atom

### Ag7AsS6
Space group P2_13 (No. 198), 56 atoms in the conventional cell
Cell: a = 10.403 Å
Ag ×12 at 0.6517 0.6752 0.9831
Ag ×12 at 0.7655 0.4719 0.2585
Ag ×4 at 0.0977 0.4023 0.5977
As ×4 at 0.5015 0.9985 0.0015
S ×12 at 0.8754 0.6252 0.1094
S ×4 at 0.2317 0.2683 0.7317
S ×4 at 0.0355 0.0355 0.0355
S ×4 at 0.6225 0.8775 0.1225
Volume 281.5 Å³ per formula unit, formation energy −0.150 eV/atom

### Li2CrTiO4
Space group P2/m (No. 10), 8 atoms in the conventional cell
Cell: a = 5.034 Å, b = 2.905 Å, c = 5.113 Å, β = 108.94 °
Li ×1 at 0.5000 0.0000 0.0000
Li ×1 at 0.0000 0.5000 0.0000
Ti ×1 at 0.0000 0.0000 0.5000
Cr ×1 at 0.5000 0.5000 0.5000
O ×2 at 0.7413 0.0000 0.7276
O ×2 at 0.2504 0.5000 0.7355
Volume 70.7 Å³ per formula unit, formation energy −2.620 eV/atom

### TmMnO3
Space group Pnma (No. 62), 20 atoms in the conventional cell
Cell: a = 5.814 Å, b = 7.286 Å, c = 5.211 Å
Tm ×4 at 0.9131 0.7500 0.4811
Mn ×4 at 0.5000 0.5000 0.5000
O ×8 at 0.8302 0.4433 0.6973
O ×4 at 0.0435 0.7500 0.8796
Volume 55.2 Å³ per formula unit, formation energy −3.045 eV/atom

### InMoHSeO7
Space group C2/c (No. 15), 88 atoms in the conventional cell
Cell: a = 20.112 Å, b = 5.555 Å, c = 13.561 Å, β = 131.87 °
In ×8 at 0.2288 0.6555 0.0937
Mo ×8 at 0.1028 0.3563 0.7952
H ×8 at 0.9710 0.7773 0.6727
Se ×8 at 0.1188 0.1493 0.0686
O ×8 at 0.1342 0.3647 0.9942
O ×8 at 0.1865 0.6005 0.8985
O ×8 at 0.1181 0.8929 0.0010
O ×4 at 0.0000 0.2078 0.7500
O ×4 at 0.0000 0.6723 0.7500
O ×8 at 0.0658 0.4291 0.6443
O ×8 at 0.2246 0.1507 0.2156
O ×8 at 0.1658 0.0996 0.8376
Volume 141.0 Å³ per formula unit, formation energy −1.574 eV/atom

### Mg6LaMn
Space group Pm (No. 6), 8 atoms in the conventional cell
Cell: a = 6.442 Å, b = 4.994 Å, c = 6.508 Å, β = 109.49 °
La ×1 at 0.6316 0.0000 0.3922
Mg ×1 at 0.3128 0.5000 0.0980
Mg ×1 at 0.8384 0.5000 0.1816
Mg ×1 at 0.3710 0.5000 0.6185
Mg ×1 at 0.1634 0.0000 0.8088
Mg ×1 at 0.6886 0.0000 0.8983
Mg ×1 at 0.1097 0.0000 0.2985
Mn ×1 at 0.8844 0.5000 0.7041
Volume 197.3 Å³ per formula unit, formation energy 0.055 eV/atom

### Ba2Eu3Si7
Space group P-62m (No. 189), 12 atoms in the conventional cell
Cell: a = 9.233 Å, c = 4.072 Å
Ba ×2 at 0.3333 0.6667 0.0000
Eu ×3 at 0.0000 0.7431 0.5000
Si ×1 at 0.0000 0.0000 0.0000
Si ×3 at 0.0000 0.2580 0.0000
Si ×3 at 0.0000 0.4009 0.5000
Volume 300.6 Å³ per formula unit, formation energy −0.531 eV/atom

### HfPtAu2
Space group F222 (No. 22), 16 atoms in the conventional cell
Cell: a = 5.758 Å, b = 5.805 Å, c = 8.049 Å
Hf ×4 at 0.7500 0.7500 0.2500
Pt ×4 at 0.5000 0.0000 0.0000
Au ×4 at 0.0000 0.0000 0.0000
Au ×4 at 0.7500 0.2500 0.2500
Volume 67.3 Å³ per formula unit, formation energy −0.632 eV/atom

---

Crystal structure (±0.03 eV/atom)

ZnN2O6
Space group Pca2_1 (No. 29), 72 atoms in the conventional cell
Cell: a = 7.347 Å, b = 14.831 Å, c = 7.291 Å
Zn ×4 at 0.9869 0.1196 0.2191; neighbours 6 O at 2.07–2.22 Å
Zn ×4 at 0.9850 0.6266 0.2362; neighbours 6 O at 2.10–2.19 Å
N ×4 at 0.8531 0.7140 0.9062; neighbours 3 O at 1.24 Å
N ×4 at 0.8379 0.2023 0.8718; neighbours 3 O at 1.24 Å
N ×4 at 0.8331 0.9468 0.0703; neighbours 3 O at 1.25 Å
N ×4 at 0.8254 0.4556 0.0715; neighbours 3 O at 1.24 Å
O ×4 at 0.9581 0.7291 0.0381; neighbours 1 N at 1.25 Å, 1 Zn at 2.11 Å
O ×4 at 0.9535 0.4582 0.9603; neighbours 1 N at 1.24 Å, 1 Zn at 2.11 Å
O ×4 at 0.9717 0.9449 0.9717; neighbours 1 N at 1.25 Å, 1 Zn at 2.10 Å
O ×4 at 0.9547 0.2610 0.9048; neighbours 1 N at 1.25 Å, 1 Zn at 2.12 Å
O ×4 at 0.8443 0.7672 0.7747; neighbours 1 N at 1.24 Å, 1 Zn at 2.13 Å
O ×4 at 0.8435 0.1286 0.9519; neighbours 1 N at 1.24 Å, 1 Zn at 2.22 Å
O ×4 at 0.8240 0.0009 0.2010; neighbours 1 N at 1.25 Å, 1 Zn at 2.13 Å
O ×4 at 0.8135 0.5140 0.1934; neighbours 1 N at 1.24 Å, 1 Zn at 2.12 Å
O ×4 at 0.7571 0.6449 0.9078; neighbours 1 N at 1.24 Å, 1 Zn at 2.19 Å
O ×4 at 0.7962 0.8946 0.5397; neighbours 1 N at 1.25 Å, 1 Zn at 2.07 Å
O ×4 at 0.7917 0.3945 0.5614; neighbours 1 N at 1.25 Å, 1 Zn at 2.10 Å
O ×4 at 0.7861 0.2177 0.2584; neighbours 1 N at 1.25 Å, 1 Zn at 2.09 Å
Volume 99.3 Å³ per formula unit, formation energy -0.591 eV/atom